Crystal structures (calculated, ±0.05 eV per atom)

### Ca2Sb2O7
Space group Fd-3m (No. 227), 88 atoms in the conventional cell, origin choice 2
Cell: a = 10.287 Å
Ca ×16 at 0.5000 0.2500 0.2500
Sb ×16 at 0.5000 0.7500 0.2500
O ×48 at 0.8750 0.8750 0.0725
O ×8 at 0.6250 0.1250 0.1250
Volume 136.1 Å³ per formula unit, formation energy -26.67 eV per formula unit

### KTbS2
Space group R-3m (No. 166), 12 atoms in the conventional cell
Cell: a = 4.034 Å, c = 21.770 Å
K ×3 at 0.3333 0.6667 0.1667
Tb ×3 at 0.0000 0.0000 0.0000
S ×6 at 0.6667 0.3333 0.0683
Volume 102.3 Å³ per formula unit, formation energy -8.64 eV per formula unit

### ZrGeSb
Space group P4/nmm (No. 129), 6 atoms in the conventional cell, origin choice 2
Cell: a = 3.789 Å, c = 8.624 Å
Zr ×2 at 0.2500 0.2500 0.2504
Ge ×2 at 0.2500 0.7500 0.0000
Sb ×2 at 0.2500 0.2500 0.6109
Volume 61.9 Å³ per formula unit, formation energy -2.12 eV per formula unit